# Crystal structures (computed, from a machine-learned potential, ±3 kJ/mol per atom)

Li4Co5NiO12
Space group C2/m (No. 12), 44 atoms in the conventional cell
Cell: a = 4.816 Å, b = 8.336 Å, c = 9.698 Å, β = 99.55 °
Li ×8 at 0.4129 0.1660 0.2413; neighbours 6 O at 2.05–2.18 Å
Co ×2 at 0.5000 0.0000 0.0000; neighbours 6 O at 1.87–1.90 Å
Co ×4 at 0.5000 0.8332 0.5000; neighbours 6 O at 1.89 Å
Co ×4 at 0.5000 0.3352 0.0000; neighbours 6 O at 1.87–1.90 Å
Ni ×2 at 0.0000 0.0000 0.5000; neighbours 6 O at 1.89 Å
O ×4 at 0.2083 0.0000 0.1056; neighbours 3 Co at 1.87–1.90 Å, 2 Li at 2.05 Å
O ×4 at 0.3685 0.0000 0.6043; neighbours 2 Co at 1.89 Å, 1 Ni at 1.89 Å, 2 Li at 2.18 Å
O ×8 at 0.3680 0.3330 0.6043; neighbours 2 Co at 1.89 Å, 1 Ni at 1.89 Å, 2 Li at 2.18 Å
O ×8 at 0.3018 0.1696 0.8963; neighbours 3 Co at 1.87–1.90 Å, 2 Li at 2.07 Å
Volume 192.0 Å³ per formula unit, formation energy -3239 kJ/mol

---

Li4Co3Ni5O16
Space group Cm (No. 8), 56 atoms in the conventional cell
Cell: a = 9.666 Å, b = 5.571 Å, c = 9.091 Å, β = 90.54 °
Li ×2 at 0.1695 0.5000 0.0991; neighbours 4 O at 1.87–1.89 Å
Li ×2 at 0.4994 0.5000 0.0033; neighbours 4 O at 1.71–1.82 Å
Li ×2 at 0.0001 0.0000 0.5048; neighbours 4 O at 1.71–1.84 Å
Li ×2 at 0.3326 0.0000 0.6019; neighbours 4 O at 1.85–1.94 Å
Co ×4 at 0.0832 0.7442 0.7873; neighbours 6 O at 1.84–1.93 Å
Co ×2 at 0.1717 0.0000 0.2851; neighbours 6 O at 1.85–1.92 Å
Ni ×2 at 0.1640 0.5000 0.5151; neighbours 6 O at 1.94–2.02 Å
Ni ×2 at 0.3290 0.5000 0.7871; neighbours 6 O at 1.83–1.91 Å
Ni ×2 at 0.3319 0.0000 0.0133; neighbours 6 O at 1.92–1.96 Å
Ni ×4 at 0.4180 0.2463 0.2848; neighbours 6 O at 1.84–1.90 Å
O ×4 at 0.0817 0.7581 0.4005; neighbours 1 Li at 1.83 Å, 2 Ni at 1.89–1.94 Å, 1 Co at 1.92 Å
O ×2 at 0.0150 0.5000 0.6670; neighbours 1 Li at 1.85 Å, 2 Co at 1.86 Å, 1 Ni at 2.00 Å
O ×2 at 0.1676 0.5000 0.8913; neighbours 1 Ni at 1.83 Å, 2 Co at 1.84 Å, 1 Li at 1.89 Å
O ×2 at 0.4960 0.5000 0.6924; neighbours 1 Li at 1.71 Å, 1 Ni at 1.84 Å, 2 Co at 1.86 Å
O ×2 at 0.0003 0.0000 0.1911; neighbours 1 Li at 1.71 Å, 2 Ni at 1.84 Å, 1 Co at 1.86 Å
O ×4 at 0.2379 0.7215 0.6625; neighbours 1 Li at 1.89 Å, 2 Ni at 1.89–1.95 Å, 1 Co at 1.89 Å
O ×2 at 0.1610 0.0000 0.9029; neighbours 1 Li at 1.82 Å, 2 Co at 1.92 Å, 1 Ni at 1.92 Å
O ×2 at 0.3388 0.5000 0.3956; neighbours 1 Li at 1.84 Å, 3 Ni at 1.90–2.02 Å
O ×4 at 0.2611 0.2208 0.1601; neighbours 1 Li at 1.87 Å, 1 Co at 1.89 Å, 2 Ni at 1.89–1.94 Å
O ×2 at 0.3375 0.0000 0.3884; neighbours 2 Ni at 1.84 Å, 1 Co at 1.85 Å, 1 Li at 1.94 Å
O ×4 at 0.4171 0.2558 0.9026; neighbours 1 Li at 1.82 Å, 2 Ni at 1.91–1.93 Å, 1 Co at 1.93 Å
O ×2 at 0.4825 0.0000 0.1587; neighbours 1 Li at 1.89 Å, 3 Ni at 1.90–1.96 Å
Volume 244.8 Å³ per formula unit, formation energy -3585 kJ/mol

---

Li3CoNi3O8
Space group C2/m (No. 12), 30 atoms in the conventional cell
Cell: a = 9.743 Å, b = 5.630 Å, c = 5.802 Å, β = 125.27 °
Li ×4 at 0.7500 0.2500 0.0000; neighbours 6 O at 2.00–2.19 Å
Li ×2 at 0.0000 0.0000 0.0000; neighbours 6 O at 2.09–2.17 Å
Co ×2 at 0.0000 0.0000 0.5000; neighbours 6 O at 1.89 Å
Ni ×2 at 0.5000 0.0000 0.5000; neighbours 6 O at 1.88 Å
Ni ×4 at 0.7500 0.7500 0.5000; neighbours 6 O at 1.87–2.05 Å
O ×8 at 0.4905 0.2493 0.7080; neighbours 2 Ni at 1.89–1.92 Å, 1 Co at 1.89 Å, 2 Li at 2.08–2.17 Å
O ×4 at 0.2370 0.0000 0.6995; neighbours 2 Ni at 1.87 Å, 1 Co at 1.89 Å, 2 Li at 2.19 Å
O ×4 at 0.7368 0.0000 0.7425; neighbours 3 Ni at 1.88–2.05 Å, 3 Li at 2.00–2.09 Å
Volume 129.9 Å³ per formula unit, formation energy -2108 kJ/mol

---

Li2CoNiO4
Space group I-4m2 (No. 119), 16 atoms in the conventional cell
Cell: a = 3.920 Å, c = 8.249 Å
Li ×2 at 0.0000 0.0000 0.0000; neighbours 6 O at 1.97–2.23 Å
Li ×2 at 0.5000 0.0000 0.7500; neighbours 6 O at 1.97–2.24 Å
Co ×2 at 0.5000 0.5000 0.0000; neighbours 6 O at 1.89–1.97 Å
Ni ×2 at 0.0000 0.5000 0.7500; neighbours 6 O at 1.88–1.97 Å
O ×4 at 0.5000 0.5000 0.2295; neighbours 1 Co at 1.89 Å, 2 Ni at 1.97 Å, 3 Li at 1.97–2.23 Å
O ×4 at 0.0000 0.5000 0.9785; neighbours 1 Ni at 1.88 Å, 2 Co at 1.97 Å, 3 Li at 1.97–2.24 Å
Volume 63.4 Å³ per formula unit, formation energy -1209 kJ/mol
Same arrangement of atoms: Li2TiVO4, Li2CuZrO4, Li2CuFeO4

---

Li3Co2Ni3O10
Space group P2 (No. 3), 36 atoms in the conventional cell
Cell: a = 5.721 Å, b = 2.816 Å, c = 20.229 Å, β = 95.18 °
Li ×2 at 0.2035 0.5206 0.9020; neighbours 6 O at 2.11–2.15 Å
Li ×2 at 0.5877 0.4727 0.7086; neighbours 6 O at 1.97–2.32 Å
Li ×2 at 0.8298 0.9766 0.5863; neighbours 6 O at 1.95–2.45 Å
Co ×2 at 0.2993 0.5204 0.0992; neighbours 6 O at 1.88–1.92 Å
Co ×1 at 0.5000 0.0203 0.0000; neighbours 6 O at 1.87 Å
Co ×1 at 0.5000 0.4748 0.5000; neighbours 6 O at 1.89 Å
Ni ×2 at 0.8988 0.0226 0.8010; neighbours 6 O at 1.85–1.88 Å
Ni ×2 at 0.1049 0.4976 0.7022; neighbours 6 O at 1.87–2.06 Å
Ni ×2 at 0.3063 0.9714 0.6000; neighbours 6 O at 1.86–1.93 Å
O ×2 at 0.3138 0.5213 0.1934; neighbours 2 Ni at 1.87 Å, 1 Co at 1.90 Å, 1 Li at 2.02 Å
O ×2 at 0.5202 0.0201 0.0929; neighbours 3 Co at 1.87–1.90 Å, 2 Li at 2.11 Å
O ×2 at 0.0762 0.0202 0.1070; neighbours 1 Ni at 1.85 Å, 2 Co at 1.92 Å, 2 Li at 2.13 Å
O ×2 at 0.2860 0.5205 0.0059; neighbours 3 Co at 1.88 Å, 1 Li at 2.11 Å
O ×2 at 0.1135 0.5230 0.7965; neighbours 3 Ni at 1.87–1.91 Å, 1 Li at 2.15 Å
O ×2 at 0.3383 0.9521 0.6925; neighbours 3 Ni at 1.86–2.06 Å, 2 Li at 1.97–2.05 Å
O ×2 at 0.8696 0.0447 0.7077; neighbours 3 Ni at 1.87–2.06 Å, 3 Li at 2.01–2.45 Å
O ×2 at 0.5334 0.4741 0.5937; neighbours 1 Co at 1.89 Å, 2 Ni at 1.92 Å, 3 Li at 2.21–2.32 Å
O ×2 at 0.0810 0.4707 0.6082; neighbours 3 Ni at 1.89–1.93 Å, 2 Li at 2.02–2.04 Å
O ×2 at 0.2843 0.9754 0.5077; neighbours 1 Ni at 1.86 Å, 2 Co at 1.89 Å, 1 Li at 1.95 Å
Volume 162.2 Å³ per formula unit, formation energy -2430 kJ/mol

---

Li2CoNiO4
Space group Imma (No. 74), 32 atoms in the conventional cell
Cell: a = 5.586 Å, b = 5.626 Å, c = 8.190 Å
Li ×4 at 0.0000 0.0000 0.5000; neighbours 6 O at 2.05–2.20 Å
Li ×4 at 0.7500 0.7500 0.2500; neighbours 6 O at 2.03–2.08 Å
Co ×4 at 0.5000 0.5000 0.5000; neighbours 6 O at 1.91 Å
Ni ×4 at 0.7500 0.2500 0.2500; neighbours 6 O at 1.90–2.07 Å
O ×8 at 0.7326 0.7500 0.4977; neighbours 2 Co at 1.91 Å, 3 Li at 2.03–2.05 Å, 1 Ni at 2.07 Å
O ×8 at 0.5000 0.4783 0.2676; neighbours 2 Ni at 1.90 Å, 1 Co at 1.91 Å, 3 Li at 2.08–2.20 Å
Volume 64.4 Å³ per formula unit, formation energy -1278 kJ/mol